# Median bond lengths in relaxed crystals (computed)

Eu(III)–Se: neighbours 6; average length, median 2.88 Å; average length, middle 80% 2.86–2.90 Å; crystals 5; example NaEuSe2.

---

bond: Gd(III)–F
neighbours: 8
average length, median (Å): 2.29
average length, middle 80% (Å): 2.28–2.31
crystals: 6
example: RbGd3F10

---

| bond | neighbours | average length, median (Å) | average length, middle 80% (Å) | crystals | example |
| --- | --- | --- | --- | --- | --- |
| Y(I)–O | 6 | 2.30 | 2.23–2.31 | 5 | NdYO2 |